Lowest-energy products of mixtures of solids, 0 K (computed, machine-learned potential)

SnBr2 + 2 EuBr3 ⟶ 2 EuBr2 + SnBr4
Formation energies (kcal/mol): SnBr2 -57.80; EuBr3 -175.41; EuBr2 -167.17; SnBr4 -88.69.
ΔE = 2×(-167.17) + 1×(-88.69) − 1×(-57.80) − 2×(-175.41) ≈ -14 ± 1.8 kcal/mol

SnI4 + SmI3: no products of lower energy found

Zn3N2 + 2 Nd ⟶ 3 Zn + 2 NdN
Formation energies (kcal/mol): Zn3N2 -6; Nd 0; Zn 0; NdN -73.
ΔE = 3×(0) + 2×(-73) − 1×(-6) − 2×(0) = -140 ± 14 kcal/mol

ZrI4 + PdI2: no products of lower energy found

Er2S3 + Tm2S3: no products of lower energy found

CuS + Be ⟶ Cu + BeS
Formation energies (kcal/mol): CuS -13; Be 0; Cu 0; BeS -62.
ΔE = 1×(0) + 1×(-62) − 1×(-13) − 1×(0) = -49 ± 2 kcal/mol

UO3 + Nb ⟶ NbO + UO2
Formation energies (kcal/mol): UO3 -297.0; Nb 0.0; NbO -101.7; UO2 -260.6.
ΔE = 1×(-101.7) + 1×(-260.6) − 1×(-297.0) − 1×(0.0) ≈ -65 ± 2 kcal/mol

2 TmCl3 + 2 Sm ⟶ Tm + 2 SmCl2 + TmCl2
Formation energies (kcal/mol): TmCl3 -240; Sm 0; Tm 0; SmCl2 -192; TmCl2 -173.
ΔE = 1×(0) + 2×(-192) + 1×(-173) − 2×(-240) − 2×(0) = -77 ± 5 kcal/mol

18 FeF3 + 8 Pb ⟶ 15 FeF2 + Pb8Fe3F24
Formation energies (kcal/mol): FeF3 -238.2; Pb 0.0; FeF2 -170.7; Pb8Fe3F24 -1958.4.
ΔE = 15×(-170.7) + 1×(-1958.4) − 18×(-238.2) − 8×(0.0) ≈ -231 ± 18 kcal/mol

LaF3 + U: no products of lower energy found

---

SnBr4 + RuBr3: no products of lower energy found
CaF2 + ThF4: no products of lower energy found